Crystal structures (calculated, from a machine-learned potential, ±0.07 eV/atom)

PuH6C2P2O6
Space group P2_1/c (No. 14), 68 atoms in the conventional cell
Cell: a = 8.037 Å, b = 10.581 Å, c = 9.420 Å, β = 93.01 °
Pu ×4 at 0.9172 0.1040 0.2345; neighbours 6 O at 2.19–2.24 Å
P ×4 at 0.8183 0.8401 0.4426; neighbours 3 O at 1.53 Å, 1 C at 1.78 Å
P ×4 at 0.7717 0.1122 0.8805; neighbours 3 O at 1.53 Å, 1 C at 1.78 Å
H ×4 at 0.6496 0.6879 0.5508; neighbours 1 C at 1.09 Å
H ×4 at 0.5562 0.8401 0.5511; neighbours 1 C at 1.09 Å
H ×4 at 0.5475 0.7491 0.3936; neighbours 1 C at 1.09 Å
H ×4 at 0.6277 0.0431 0.6701; neighbours 1 C at 1.09 Å
H ×4 at 0.6271 0.9264 0.8053; neighbours 1 C at 1.09 Å
H ×4 at 0.4894 0.0570 0.8102; neighbours 1 C at 1.09 Å
C ×4 at 0.6245 0.7731 0.4883; neighbours 3 H at 1.09 Å, 1 P at 1.78 Å
C ×4 at 0.6129 0.0268 0.7830; neighbours 3 H at 1.09 Å, 1 P at 1.78 Å
O ×4 at 0.7805 0.9513 0.3425; neighbours 1 P at 1.53 Å, 1 Pu at 2.23 Å
O ×4 at 0.9195 0.7376 0.3722; neighbours 1 P at 1.53 Å, 1 Pu at 2.21 Å
O ×4 at 0.9075 0.8856 0.5804; neighbours 1 P at 1.53 Å, 1 Pu at 2.19 Å
O ×4 at 0.7452 0.1009 0.0397; neighbours 1 P at 1.53 Å, 1 Pu at 2.24 Å
O ×4 at 0.9400 0.0553 0.8462; neighbours 1 P at 1.53 Å, 1 Pu at 2.20 Å
O ×4 at 0.7608 0.2500 0.8312; neighbours 1 P at 1.53 Å, 1 Pu at 2.22 Å
Volume 200.0 Å³ per formula unit, formation energy -1.602 eV/atom

PuH4CP2O7
Space group Pbca (No. 61), 120 atoms in the conventional cell
Cell: a = 8.581 Å, b = 11.253 Å, c = 13.769 Å
Pu ×8 at 0.8418 0.7796 0.6448; neighbours 7 O at 2.20–2.42 Å
P ×8 at 0.4975 0.9753 0.6722; neighbours 3 O at 1.52 Å, 1 C at 1.79 Å
P ×8 at 0.2519 0.8042 0.6001; neighbours 3 O at 1.51–1.53 Å, 1 C at 1.80 Å
H ×8 at 0.2409 0.0136 0.6226; neighbours 1 C at 1.09 Å
H ×8 at 0.3557 0.9765 0.5208; neighbours 1 C at 1.09 Å
H ×8 at 0.5992 0.5755 0.6578; neighbours 1 O at 0.98 Å
H ×8 at 0.5415 0.6655 0.5769; neighbours 1 O at 0.97 Å
C ×8 at 0.3307 0.9528 0.5961; neighbours 2 H at 1.09 Å, 2 P at 1.79 Å
O ×8 at 0.4434 0.9493 0.7758; neighbours 1 P at 1.53 Å, 1 Pu at 2.37 Å
O ×8 at 0.5474 0.1043 0.6626; neighbours 1 P at 1.52 Å, 1 Pu at 2.20 Å
O ×8 at 0.6278 0.8929 0.6382; neighbours 1 P at 1.53 Å, 1 Pu at 2.24 Å
O ×8 at 0.2889 0.7504 0.6995; neighbours 1 P at 1.53 Å, 1 Pu at 2.22 Å
O ×8 at 0.3290 0.7297 0.5209; neighbours 1 P at 1.53 Å, 1 Pu at 2.29 Å
O ×8 at 0.0783 0.8160 0.5838; neighbours 1 P at 1.51 Å, 1 Pu at 2.23 Å
O ×8 at 0.6312 0.6408 0.6150; neighbours 2 H at 0.97 Å, 1 Pu at 2.42 Å
Volume 166.2 Å³ per formula unit, formation energy -1.945 eV/atom